## Crystal structures (computed, ±5 kJ/mol per atom)

Lu3Pd2Ga9
Space group Immm (No. 71), 28 atoms in the conventional cell
Cell: a = 4.199 Å, b = 9.378 Å, c = 12.199 Å
Lu ×2 at 0.0000 0.5000 0.5000
Lu ×4 at 0.0000 0.5000 0.2009
Ga ×8 at 0.0000 0.7831 0.3616
Ga ×8 at 0.5000 0.3681 0.6537
Ga ×2 at 0.0000 0.0000 0.5000
Pd ×4 at 0.5000 0.1824 0.5000
Volume 240.2 Å³ per formula unit, formation energy -934 kJ/mol

Li2CoBO4
Space group P2_1/c (No. 14), 32 atoms in the conventional cell
Cell: a = 6.350 Å, b = 5.021 Å, c = 10.442 Å, β = 94.60 °
Li ×4 at 0.0985 0.1483 0.2938
Li ×4 at 0.2166 0.3259 0.0712
Co ×4 at 0.5029 0.3329 0.3472
B ×4 at 0.1939 0.6757 0.4349
O ×4 at 0.0509 0.7978 0.3534
O ×4 at 0.2446 0.4051 0.4233
O ×4 at 0.2946 0.6851 0.0378
O ×4 at 0.3934 0.1514 0.2107
Volume 83.0 Å³ per formula unit, formation energy -1619 kJ/mol

SmTmZn2
Space group Fm-3m (No. 225), 16 atoms in the conventional cell
Cell: a = 7.106 Å
Sm ×4 at 0.0000 0.5000 0.5000
Tm ×4 at 0.5000 0.5000 0.5000
Zn ×8 at 0.2500 0.2500 0.7500
Volume 89.7 Å³ per formula unit, formation energy -137 kJ/mol

Ba3MgMn2O8
Space group C2/m (No. 12), 28 atoms in the conventional cell
Cell: a = 9.819 Å, b = 5.716 Å, c = 7.585 Å, β = 110.43 °
Ba ×4 at 0.7863 0.0000 0.8446
Ba ×2 at 0.5000 0.5000 0.5000
Mg ×2 at 0.5000 0.0000 0.0000
Mn ×4 at 0.6378 0.0000 0.3398
O ×4 at 0.7500 0.2500 0.5000
O ×8 at 0.4992 0.7810 0.7875
O ×4 at 0.2795 0.0000 0.8354
Volume 199.5 Å³ per formula unit, formation energy -3451 kJ/mol

Mo2P2O11
Space group P2_1/m (No. 11), 60 atoms in the conventional cell
Cell: a = 7.760 Å, b = 12.496 Å, c = 8.396 Å, β = 107.51 °
Mo ×2 at 0.2372 0.7500 0.1818
Mo ×2 at 0.1868 0.2500 0.1619
Mo ×4 at 0.2325 0.4989 0.6538
P ×4 at 0.6834 0.9921 0.7380
P ×2 at 0.8277 0.7500 0.2483
P ×2 at 0.6358 0.2500 0.4109
O ×4 at 0.3208 0.4705 0.4377
O ×2 at 0.4546 0.2500 0.2767
O ×2 at 0.3934 0.7500 0.4154
O ×4 at 0.4955 0.5009 0.7627
O ×2 at 0.4099 0.7500 0.1031
O ×4 at 0.2122 0.0969 0.1443
O ×2 at 0.0476 0.7500 0.9801
O ×4 at 0.7851 0.4033 0.8041
O ×4 at 0.7435 0.3487 0.3927
O ×4 at 0.7612 0.8474 0.3307
O ×2 at 0.8662 0.7500 0.6598
O ×2 at 0.7411 0.7500 0.0633
O ×2 at 0.9696 0.2500 0.6989
O ×4 at 0.8248 0.4774 0.1734
O ×2 at 0.0000 0.0000 0.5000
Volume 194.1 Å³ per formula unit, formation energy -3134 kJ/mol

VMo2S4
Space group C2/c (No. 15), 56 atoms in the conventional cell
Cell: a = 11.894 Å, b = 6.470 Å, c = 12.861 Å, β = 114.29 °
V ×8 at 0.7579 0.1243 0.2513
Mo ×8 at 0.9015 0.6022 0.5060
Mo ×8 at 0.0903 0.8522 0.4923
S ×8 at 0.9639 0.6196 0.3517
S ×8 at 0.2547 0.1207 0.6067
S ×8 at 0.2667 0.6323 0.6139
S ×8 at 0.9828 0.1285 0.3630
Volume 112.8 Å³ per formula unit, formation energy -620 kJ/mol

NaSbF4
Space group P2_1/c (No. 14), 24 atoms in the conventional cell
Cell: a = 8.028 Å, b = 5.473 Å, c = 8.441 Å, β = 95.09 °
Na ×4 at 0.8668 0.2050 0.8371
Sb ×4 at 0.6691 0.7097 0.6362
F ×4 at 0.8290 0.4334 0.5850
F ×4 at 0.1179 0.3852 0.8396
F ×4 at 0.3879 0.9941 0.2259
F ×4 at 0.7235 0.5677 0.8464
Volume 92.4 Å³ per formula unit, formation energy -1535 kJ/mol

C2H10NO4P
Space group Pc (No. 7), 72 atoms in the conventional cell
Cell: a = 6.968 Å, b = 9.492 Å, c = 11.472 Å, β = 127.23 °
P ×2 at 0.4203 0.2711 0.1763
P ×2 at 0.5707 0.2249 0.8203
H ×2 at 0.5155 0.2574 0.9890
H ×2 at 0.0277 0.2612 0.0227
H ×2 at 0.5105 0.0773 0.3027
H ×2 at 0.4574 0.4238 0.6994
H ×2 at 0.9555 0.3929 0.1600
H ×2 at 0.7682 0.4412 0.1984
H ×2 at 0.9941 0.1087 0.8333
H ×2 at 0.2110 0.0698 0.8153
H ×2 at 0.7766 0.6774 0.1423
H ×2 at 0.0043 0.6374 0.1205
H ×2 at 0.7083 0.5690 0.9940
H ×2 at 0.0798 0.5877 0.3946
H ×2 at 0.2796 0.5206 0.3603
H ×2 at 0.1527 0.4052 0.4201
H ×2 at 0.2071 0.8300 0.8655
H ×2 at 0.9612 0.8627 0.8724
H ×2 at 0.2497 0.9368 0.0074
H ×2 at 0.9409 0.9242 0.6090
H ×2 at 0.7095 0.9678 0.6251
H ×2 at 0.8384 0.1007 0.5818
C ×2 at 0.8452 0.5986 0.1073
C ×2 at 0.1219 0.4979 0.3553
C ×2 at 0.1239 0.9061 0.8933
C ×2 at 0.8732 0.0045 0.6430
N ×2 at 0.9138 0.4726 0.2013
N ×2 at 0.0586 0.0325 0.8007
O ×2 at 0.4040 0.1937 0.0566
O ×2 at 0.1538 0.2918 0.1267
O ×2 at 0.5464 0.4112 0.2207
O ×2 at 0.5516 0.1794 0.3198
O ×2 at 0.6006 0.3026 0.9517
O ×2 at 0.8195 0.2173 0.8589
O ×2 at 0.4375 0.0887 0.7866
O ×2 at 0.4042 0.3239 0.6830
Volume 151.0 Å³ per formula unit, formation energy -1561 kJ/mol

### Li3CrN2
Space group C2/c (No. 15), 48 atoms in the conventional cell
Cell: a = 9.512 Å, b = 9.961 Å, c = 7.196 Å, β = 130.49 °
Li ×8 at 0.0912 0.9202 0.4829
Li ×4 at 0.0000 0.1620 0.2500
Li ×4 at 0.0000 0.6619 0.2500
Li ×8 at 0.2542 0.8372 0.2455
Cr ×8 at 0.9062 0.4233 0.0042
N ×8 at 0.6882 0.4876 0.8219
N ×8 at 0.9726 0.2695 0.9772
Volume 64.8 Å³ per formula unit, formation energy -286 kJ/mol

### LiOsN2
Space group Pna2_1 (No. 33), 16 atoms in the conventional cell
Cell: a = 5.605 Å, b = 6.415 Å, c = 5.372 Å
Li ×4 at 0.0791 0.3765 0.0062
Os ×4 at 0.0737 0.8748 0.0073
N ×4 at 0.1068 0.3597 0.3994
N ×4 at 0.0712 0.8922 0.3570
Volume 48.3 Å³ per formula unit, formation energy 103 kJ/mol

### KNdZr4O12
Space group Cm (No. 8), 36 atoms in the conventional cell
Cell: a = 7.972 Å, b = 8.388 Å, c = 8.142 Å, β = 92.48 °
K ×2 at 0.4911 0.5000 0.9831
Nd ×2 at 0.0022 0.5000 0.5123
Zr ×4 at 0.7400 0.2686 0.7547
Zr ×4 at 0.7578 0.2645 0.2473
O ×4 at 0.9879 0.7409 0.7053
O ×4 at 0.0128 0.2802 0.3074
O ×2 at 0.7541 0.5000 0.6946
O ×2 at 0.2317 0.5000 0.7550
O ×2 at 0.2908 0.5000 0.2233
O ×2 at 0.7581 0.5000 0.3033
O ×4 at 0.7408 0.2640 0.0014
O ×4 at 0.2395 0.6865 0.4980
Volume 272.0 Å³ per formula unit, formation energy -4925 kJ/mol

### LiZnCl3O3
Space group P2_1/c (No. 14), 32 atoms in the conventional cell
Cell: a = 7.046 Å, b = 17.453 Å, c = 6.010 Å, β = 115.01 °
Li ×4 at 0.8947 0.1723 0.0782
Zn ×4 at 0.5363 0.6797 0.9899
Cl ×4 at 0.5319 0.8068 0.0981
Cl ×4 at 0.7931 0.6067 0.2312
Cl ×4 at 0.2042 0.8616 0.3818
O ×4 at 0.9294 0.2565 0.8656
O ×4 at 0.7880 0.5147 0.7365
O ×4 at 0.7270 0.0361 0.0867
Volume 167.4 Å³ per formula unit, formation energy -574 kJ/mol

### NdCo3Ga2
Space group P6/mmm (No. 191), 18 atoms in the conventional cell
Cell: a = 9.030 Å, c = 3.864 Å
Nd ×1 at 0.0000 0.0000 0.0000
Nd ×2 at 0.6667 0.3333 0.5000
Ga ×6 at 0.6857 0.6857 0.5000
Co ×3 at 0.5000 0.5000 0.0000
Co ×6 at 0.8180 0.1820 0.0000
Volume 91.0 Å³ per formula unit, formation energy -219 kJ/mol

### CrNi2
Space group Immm (No. 71), 6 atoms in the conventional cell
Cell: a = 2.473 Å, b = 3.576 Å, c = 7.407 Å
Cr ×2 at 0.0000 0.0000 0.0000
Ni ×4 at 0.0000 0.0000 0.6672
Volume 32.8 Å³ per formula unit, formation energy 0 kJ/mol

### LiCoGeO4
Space group Pc (No. 7), 14 atoms in the conventional cell
Cell: a = 4.998 Å, b = 5.584 Å, c = 7.925 Å, β = 129.01 °
Li ×2 at 0.2430 0.8366 0.2486
Co ×2 at 0.9968 0.3238 0.0028
Ge ×2 at 0.4992 0.6569 0.9992
O ×2 at 0.8678 0.6310 0.0194
O ×2 at 0.3404 0.3691 0.9784
O ×2 at 0.6166 0.7936 0.2368
O ×2 at 0.1917 0.1746 0.2653
Volume 85.9 Å³ per formula unit, formation energy -1156 kJ/mol

### Ba6Gd2Ga4O15
Space group P2/c (No. 13), 54 atoms in the conventional cell
Cell: a = 7.967 Å, b = 5.968 Å, c = 18.454 Å, β = 91.17 °
Ba ×4 at 0.9989 0.2446 0.0787
Ba ×4 at 0.5272 0.2479 0.0910
Ba ×2 at 0.5000 0.2833 0.7500
Ba ×2 at 0.0000 0.3335 0.7500
Gd ×4 at 0.7462 0.2523 0.9097
Ga ×4 at 0.7451 0.2550 0.5592
Ga ×4 at 0.7293 0.2221 0.2652
O ×2 at 0.5000 0.8019 0.7500
O ×4 at 0.7333 0.4851 0.0045
O ×4 at 0.5491 0.2324 0.6105
O ×4 at 0.7315 0.9804 0.9923
O ×4 at 0.8093 0.6678 0.6816
O ×4 at 0.7497 0.5600 0.8372
O ×4 at 0.7772 0.0505 0.8055
O ×4 at 0.9659 0.2415 0.5914
Volume 438.6 Å³ per formula unit, formation energy -7778 kJ/mol